# Relaxed crystal structures (computed, ±0.05 eV/atom)

NbReSi
Space group P-62m (No. 189), 9 atoms in the conventional cell
Cell: a = 6.816 Å, c = 3.291 Å
Nb ×3 at 0.0000 0.4021 0.5000; neighbours 5 Si at 2.65–2.74 Å, 6 Re at 2.84–2.91 Å, 6 Nb at 3.29–3.60 Å
Re ×3 at 0.0000 0.7418 0.0000; neighbours 4 Si at 2.41–2.57 Å, 6 Nb at 2.84–2.91 Å, 4 Re at 3.05–3.29 Å
Si ×2 at 0.3333 0.6667 0.0000; neighbours 3 Re at 2.57 Å, 6 Nb at 2.65 Å
Si ×1 at 0.0000 0.0000 0.5000; neighbours 6 Re at 2.41 Å, 3 Nb at 2.74 Å
Volume 44.1 Å³ per formula unit, formation energy -0.520 eV/atom
Same arrangement of atoms: ZrMoP, ScRuSi

NaAuH4Br4O2
Space group Pnma (No. 62), 48 atoms in the conventional cell
Cell: a = 13.301 Å, b = 7.063 Å, c = 9.303 Å
Na ×4 at 0.5121 0.7500 0.0651; neighbours 4 O at 2.40–2.45 Å, 3 Br at 3.10–3.23 Å
H ×8 at 0.6413 0.5360 0.8748; neighbours 1 O at 0.97 Å
H ×8 at 0.6709 0.0426 0.0219; neighbours 1 O at 0.97 Å
Au ×4 at 0.5660 0.7500 0.5168; neighbours 4 Br at 2.42 Å
Br ×4 at 0.5416 0.2500 0.2734; neighbours 1 Au at 2.42 Å, 1 Na at 3.23 Å
Br ×4 at 0.5837 0.2500 0.6316; neighbours 1 Au at 2.42 Å, 1 Na at 3.10 Å
Br ×4 at 0.6741 0.7500 0.3063; neighbours 1 Au at 2.43 Å, 1 Na at 3.11 Å
Br ×4 at 0.7136 0.7500 0.6712; neighbours 1 Au at 2.43 Å
O ×8 at 0.6135 0.5002 0.9669; neighbours 2 H at 0.97 Å, 2 Na at 2.40–2.45 Å
Volume 218.5 Å³ per formula unit, formation energy -0.925 eV/atom

Y4Ti13Si2Sb2O28
Space group P-1 (No. 2), 49 atoms in the conventional cell
Cell: a = 5.491 Å, b = 8.588 Å, c = 12.864 Å, α = 86.89 °, β = 77.69 °, γ = 75.19 °
Y ×2 at 0.9560 0.8234 0.5802; neighbours 7 O at 2.24–2.52 Å
Y ×2 at 0.4580 0.1810 0.5821; neighbours 7 O at 2.27–2.50 Å
Ti ×2 at 0.1378 0.8395 0.2688; neighbours 5 O at 1.96–2.31 Å
Ti ×2 at 0.3770 0.1187 0.8584; neighbours 5 O at 1.85–2.23 Å, 1 Ti at 2.57 Å
Ti ×2 at 0.5883 0.1754 0.2727; neighbours 5 O at 1.93–2.45 Å
Ti ×2 at 0.7271 0.4967 0.5631; neighbours 6 O at 1.94–2.21 Å
Ti ×2 at 0.7611 0.8738 0.8569; neighbours 5 O at 1.87–2.14 Å, 1 Ti at 2.57 Å
Ti ×1 at 0.0000 0.5000 0.0000; neighbours 6 O at 2.06–2.10 Å
Ti ×2 at 0.6283 0.4805 0.8300; neighbours 5 O at 2.06–2.25 Å, 1 Sb at 2.82 Å
Si ×2 at 0.8039 0.1902 0.9959; neighbours 4 O at 1.61–1.65 Å
Sb ×2 at 0.1729 0.5108 0.7542; neighbours 3 O at 2.09–2.40 Å, 1 Ti at 2.82 Å
O ×2 at 0.2314 0.1168 0.7413; neighbours 3 Ti at 1.85–2.45 Å, 1 Y at 2.28 Å
O ×2 at 0.8833 0.0923 0.5854; neighbours 1 Ti at 1.97 Å, 3 Y at 2.24–2.28 Å
O ×2 at 0.1071 0.1445 1.0000; neighbours 1 Si at 1.62 Å, 2 Ti at 2.07–2.10 Å
O ×2 at 0.7249 0.3817 0.9771; neighbours 1 Si at 1.61 Å, 2 Ti at 2.10–2.15 Å
O ×2 at 0.1038 0.3529 0.5351; neighbours 2 Ti at 2.02–2.09 Å, 2 Y at 2.29 Å
O ×2 at 0.8466 0.6192 0.8734; neighbours 3 Ti at 2.06–2.12 Å, 1 Sb at 2.13 Å
O ×2 at 0.7392 0.1116 0.8945; neighbours 1 Si at 1.64 Å, 3 Ti at 2.09–2.12 Å
O ×2 at 0.0250 0.8848 0.7402; neighbours 3 Ti at 1.87–2.31 Å, 1 Y at 2.28 Å
O ×2 at 0.3527 0.6408 0.5331; neighbours 2 Ti at 1.94–2.21 Å, 2 Y at 2.32–2.35 Å
O ×2 at 0.2993 0.3829 0.8834; neighbours 3 Ti at 2.06–2.23 Å, 1 Sb at 2.09 Å
O ×2 at 0.3646 0.8699 0.8949; neighbours 1 Si at 1.65 Å, 3 Ti at 2.14–2.18 Å
O ×2 at 0.6053 0.3503 0.6964; neighbours 3 Ti at 1.96–2.16 Å, 1 Sb at 2.40 Å, 1 Y at 2.50 Å
O ×2 at 0.2968 0.3587 0.3110; neighbours 3 Ti at 1.93–2.25 Å, 1 Y at 2.52 Å
O ×2 at 0.4795 0.0929 0.4134; neighbours 1 Ti at 1.94 Å, 3 Y at 2.29–2.31 Å
Volume 572.9 Å³ per formula unit, formation energy -2.867 eV/atom

BaMn2As2
Space group I4/mmm (No. 139), 10 atoms in the conventional cell
Cell: a = 4.173 Å, c = 13.358 Å
Ba ×2 at 0.5000 0.5000 0.5000; neighbours 8 As at 3.48 Å, 8 Mn at 3.94 Å, 4 Ba at 4.17 Å
Mn ×4 at 0.5000 0.0000 0.7500; neighbours 4 As at 2.57 Å, 4 Mn at 2.95 Å, 4 Ba at 3.94 Å
As ×4 at 0.0000 0.0000 0.6375; neighbours 4 Mn at 2.57 Å, 4 Ba at 3.48 Å
Volume 116.3 Å³ per formula unit, formation energy -0.899 eV/atom
Same arrangement of atoms: BaCr2As2, EuFe2As2, SrCo2As2

---

# Relaxed crystal structures (±3 kJ/mol per atom)

NaCuTiS3
Space group Pnma (No. 62), 24 atoms in the conventional cell
Cell: a = 12.734 Å, b = 3.551 Å, c = 9.525 Å
Na ×4; neighbours 7 S at 2.81–3.13 Å
Ti ×4; neighbours 6 S at 2.37–2.51 Å
Cu ×4; neighbours 4 S at 2.25–2.42 Å
S ×4; neighbours 3 Ti at 2.47–2.51 Å, 2 Na at 2.81 Å
S ×4; neighbours 3 Cu at 2.32–2.42 Å, 1 Ti at 2.37 Å, 2 Na at 2.96 Å
S ×4; neighbours 1 Cu at 2.25 Å, 2 Ti at 2.45 Å, 3 Na at 3.01–3.13 Å
Volume 107.7 Å³ per formula unit, formation energy -703 kJ/mol

---

K3MoIO13
Space group P-1 (No. 2), 36 atoms in the conventional cell
Cell: a = 7.626 Å, b = 7.763 Å, c = 10.024 Å, α = 78.87 °, β = 74.35 °, γ = 87.87 °
K ×2; neighbours 10 O at 2.65–3.27 Å
K ×2; neighbours 11 O at 2.55–3.51 Å
K ×2; neighbours 10 O at 2.76–3.10 Å
Mo ×2; neighbours 6 O at 1.72–2.49 Å
I ×2; neighbours 6 O at 1.79–2.10 Å
O ×2; neighbours 1 Mo at 1.72 Å, 1 K at 2.88 Å
O ×2; neighbours 1 Mo at 1.77 Å, 3 K at 2.69–3.18 Å
O ×2; neighbours 1 Mo at 1.87 Å, 1 I at 2.10 Å, 2 K at 2.78–2.79 Å
O ×2; neighbours 1 I at 1.95 Å, 1 Mo at 2.01 Å, 2 K at 2.77–2.94 Å
O ×2; neighbours 1 I at 1.98 Å, 2 Mo at 2.09–2.49 Å, 1 K at 2.65 Å
O ×2; neighbours 1 I at 1.79 Å, 2 K at 2.88–3.06 Å
O ×2; neighbours 1 I at 1.80 Å, 3 K at 2.55–2.92 Å
O ×2; neighbours 1 I at 1.81 Å, 3 K at 2.68–2.99 Å
O ×2; neighbours 1 O at 1.21 Å, 2 K at 2.89–3.09 Å
O ×2; neighbours 1 O at 1.20 Å, 3 K at 3.00–3.36 Å
O ×2; neighbours 4 K at 2.88–3.10 Å
O ×2; neighbours 1 O at 1.20 Å, 2 K at 2.76–3.05 Å
O ×2; neighbours 1 O at 1.21 Å, 3 K at 3.10–3.51 Å
Volume 280.3 Å³ per formula unit, formation energy -1670 kJ/mol